Relaxed crystal structures (computed, ±5 kJ/mol per atom)

Na3CaZrP3O12
Space group Cc (No. 9), 80 atoms in the conventional cell
Cell: a = 15.585 Å, b = 9.058 Å, c = 8.973 Å, β = 124.12 °
Na ×4 at 0.2495 0.7782 0.4888; neighbours 6 O at 2.35–2.60 Å
Na ×4 at 0.5062 0.8846 0.7442; neighbours 7 O at 2.37–2.88 Å
Na ×4 at 0.8229 0.0585 0.9054; neighbours 8 O at 2.34–3.04 Å
Ca ×4 at 0.3951 0.7557 0.3547; neighbours 6 O at 2.16–2.37 Å
Zr ×4 at 0.6026 0.7409 0.1503; neighbours 6 O at 2.01–2.18 Å
P ×4 at 0.4972 0.5497 0.7709; neighbours 4 O at 1.49–1.57 Å
P ×4 at 0.6464 0.0916 0.0521; neighbours 4 O at 1.50–1.58 Å
P ×4 at 0.3551 0.1227 0.4445; neighbours 4 O at 1.50–1.57 Å
O ×4 at 0.3514 0.9576 0.4678; neighbours 1 P at 1.51 Å, 2 Na at 2.35–2.39 Å, 1 Ca at 2.37 Å
O ×4 at 0.6584 0.9197 0.0638; neighbours 1 P at 1.56 Å, 1 Zr at 2.18 Å, 3 Na at 2.51–2.68 Å
O ×4 at 0.5497 0.4309 0.7186; neighbours 1 P at 1.57 Å, 1 Zr at 2.01 Å, 1 Na at 3.04 Å
O ×4 at 0.9410 0.9759 0.8414; neighbours 1 P at 1.49 Å, 1 Ca at 2.24 Å, 1 Na at 2.34 Å
O ×4 at 0.7355 0.1567 0.2260; neighbours 1 P at 1.51 Å, 1 Ca at 2.26 Å, 2 Na at 2.40–2.50 Å
O ×4 at 0.2586 0.1739 0.2591; neighbours 1 P at 1.56 Å, 1 Zr at 2.14 Å, 2 Na at 2.39–2.67 Å
O ×4 at 0.6437 0.1354 0.8790; neighbours 1 P at 1.58 Å, 1 Zr at 2.10 Å, 2 Na at 2.76–2.88 Å
O ×4 at 0.3564 0.2144 0.5848; neighbours 1 P at 1.50 Å, 1 Ca at 2.16 Å, 1 Na at 2.48 Å
O ×4 at 0.5449 0.1313 0.0243; neighbours 1 P at 1.50 Å, 1 Ca at 2.20 Å, 1 Na at 2.37 Å
O ×4 at 0.4557 0.1659 0.4541; neighbours 1 P at 1.57 Å, 1 Zr at 2.13 Å, 1 Na at 2.46 Å
O ×4 at 0.4231 0.6468 0.6108; neighbours 1 P at 1.52 Å, 1 Ca at 2.31 Å, 3 Na at 2.45–2.57 Å
O ×4 at 0.5865 0.6474 0.9193; neighbours 1 P at 1.55 Å, 1 Zr at 2.12 Å, 2 Na at 2.35–2.54 Å
Volume 262.2 Å³ per formula unit, formation energy -5571 kJ/mol

YFe11MoN
Space group Imm2 (No. 44), 28 atoms in the conventional cell
Cell: a = 4.765 Å, b = 8.580 Å, c = 8.576 Å
Y ×2 at 0.5000 0.5000 0.5050; neighbours 2 N at 2.38 Å, 19 Fe at 3.04–3.29 Å, 1 Mo at 3.17 Å
Fe ×2 at 0.0000 0.5000 0.7255; neighbours 1 N at 1.92 Å, 10 Fe at 2.45–2.74 Å, 2 Y at 3.04 Å
Fe ×2 at 0.0000 0.5000 0.2776; neighbours 1 N at 1.92 Å, 8 Fe at 2.47–2.69 Å, 2 Mo at 2.67 Å, 2 Y at 3.08 Å
Fe ×4 at 0.5000 0.2231 0.9977; neighbours 1 N at 1.91 Å, 9 Fe at 2.44–2.74 Å, 1 Mo at 2.66 Å, 2 Y at 3.06 Å
Fe ×8 at 0.2509 0.2516 0.7506; neighbours 9 Fe at 2.37–2.64 Å, 1 Mo at 2.66 Å, 2 Y at 3.22–3.29 Å
Fe ×2 at 0.5000 0.5000 0.8595; neighbours 1 Mo at 2.37 Å, 12 Fe at 2.61–2.92 Å, 1 Y at 3.04 Å
Fe ×4 at 0.0000 0.6398 0.9990; neighbours 11 Fe at 2.40–2.92 Å, 2 Mo at 2.91 Å, 1 Y at 3.09 Å
Mo ×2 at 0.5000 0.5000 0.1359; neighbours 13 Fe at 2.37–2.91 Å, 1 Y at 3.17 Å
N ×2 at 0.0000 0.5000 0.5012; neighbours 4 Fe at 1.91 Å, 2 Y at 2.38 Å
Volume 175.3 Å³ per formula unit, formation energy -124 kJ/mol

K2PtC4O10
Space group P1 (No. 1), 34 atoms in the conventional cell
Cell: a = 6.102 Å, b = 6.658 Å, c = 13.969 Å, α = 89.39 °, β = 89.03 °, γ = 67.78 °
K ×1 at 0.4794 0.5034 0.3560; neighbours 7 O at 2.68–3.54 Å
K ×1 at 0.9702 0.4973 0.1453; neighbours 7 O at 2.69–3.32 Å
K ×1 at 0.5197 0.4980 0.6442; neighbours 7 O at 2.68–3.54 Å
K ×1 at 0.0296 0.5014 0.8549; neighbours 7 O at 2.69–3.31 Å
Pt ×1 at 0.4996 0.0007 0.5000; neighbours 4 O at 2.00 Å
Pt ×1 at 0.9999 0.9994 0.0000; neighbours 4 O at 2.00 Å
C ×1 at 0.8793 0.7177 0.3942; neighbours 2 O at 1.22–1.29 Å, 1 C at 1.55 Å
C ×1 at 0.3719 0.7154 0.1058; neighbours 2 O at 1.23–1.29 Å, 1 C at 1.55 Å
C ×1 at 0.1199 0.2835 0.6058; neighbours 2 O at 1.22–1.29 Å, 1 C at 1.55 Å
C ×1 at 0.6278 0.2834 0.8943; neighbours 2 O at 1.23–1.29 Å, 1 C at 1.55 Å
C ×1 at 0.9806 0.7483 0.4913; neighbours 2 O at 1.23–1.28 Å, 1 C at 1.55 Å
C ×1 at 0.4798 0.7466 0.0085; neighbours 2 O at 1.23–1.28 Å, 1 C at 1.55 Å
C ×1 at 0.0186 0.2531 0.5087; neighbours 2 O at 1.23–1.28 Å, 1 C at 1.55 Å
C ×1 at 0.5200 0.2521 0.9915; neighbours 2 O at 1.23–1.28 Å, 1 C at 1.55 Å
O ×1 at 0.6535 0.8178 0.3862; neighbours 1 C at 1.29 Å, 1 Pt at 2.00 Å, 1 K at 2.72 Å
O ×1 at 0.1454 0.8135 0.1137; neighbours 1 C at 1.29 Å, 1 Pt at 2.00 Å, 1 K at 2.73 Å
O ×1 at 0.3458 0.1834 0.6138; neighbours 1 C at 1.29 Å, 1 Pt at 2.00 Å, 1 K at 2.72 Å
O ×1 at 0.8544 0.1853 0.8863; neighbours 1 C at 1.29 Å, 1 Pt at 2.00 Å, 1 K at 2.73 Å
O ×1 at 0.0083 0.6016 0.3321; neighbours 1 C at 1.22 Å, 3 K at 2.72–3.54 Å
O ×1 at 0.4982 0.6019 0.1686; neighbours 1 C at 1.23 Å, 2 K at 2.70 Å
O ×1 at 0.9909 0.3994 0.6680; neighbours 1 C at 1.22 Å, 3 K at 2.72–3.54 Å
O ×1 at 0.5016 0.3970 0.8315; neighbours 1 C at 1.23 Å, 2 K at 2.70 Å
O ×1 at 0.8309 0.8796 0.5496; neighbours 1 C at 1.28 Å, 1 Pt at 2.00 Å
O ×1 at 0.3342 0.8794 0.9504; neighbours 1 C at 1.28 Å, 1 Pt at 2.00 Å
O ×1 at 0.1683 0.1219 0.4504; neighbours 1 C at 1.28 Å, 1 Pt at 2.00 Å
O ×1 at 0.6656 0.1193 0.0497; neighbours 1 C at 1.28 Å, 1 Pt at 2.00 Å
O ×1 at 0.1903 0.6457 0.5085; neighbours 1 C at 1.23 Å, 2 K at 2.68 Å
O ×1 at 0.6907 0.6439 0.9914; neighbours 1 C at 1.23 Å, 2 K at 2.69 Å
O ×1 at 0.8088 0.3557 0.4916; neighbours 1 C at 1.23 Å, 2 K at 2.68 Å
O ×1 at 0.3090 0.3548 0.0087; neighbours 1 C at 1.23 Å, 2 K at 2.69 Å
O ×1 at 0.4573 0.1525 0.2463; neighbours 1 O at 1.21 Å, 2 K at 2.85–3.32 Å
O ×1 at 0.2977 0.0895 0.2376; neighbours 1 O at 1.21 Å, 1 K at 2.99 Å
O ×1 at 0.5460 0.8480 0.7537; neighbours 1 O at 1.21 Å, 2 K at 2.86–3.31 Å
O ×1 at 0.7069 0.9097 0.7613; neighbours 1 O at 1.21 Å, 1 K at 2.99 Å
Volume 262.6 Å³ per formula unit, formation energy -1985 kJ/mol